## Relaxed crystal structures (calculated, from a machine-learned potential, ±0.05 eV per atom)

InSb2
Space group Pmm2 (No. 25), 3 atoms in the conventional cell
Cell: a = 3.026 Å, b = 8.740 Å, c = 3.121 Å
In ×1 at 0.5000 0.0000 0.4976; neighbours 4 In at 3.03–3.12 Å, 4 Sb at 3.27 Å
Sb ×2 at 0.5000 0.6711 0.0014; neighbours 5 Sb at 2.99–3.12 Å, 2 In at 3.27 Å
Volume 82.5 Å³ per formula unit, formation energy 0.14 eV per formula unit

InSb
Space group Cmcm (No. 63), 24 atoms in the conventional cell
Cell: a = 5.973 Å, b = 6.144 Å, c = 17.766 Å
In ×4 at 0.0000 0.4371 0.2500; neighbours 6 Sb at 2.99–3.22 Å
In ×8 at 0.0000 0.0823 0.4108; neighbours 5 Sb at 2.99–3.08 Å, 1 In at 3.33 Å
Sb ×4 at 0.0000 0.9371 0.2500; neighbours 6 In at 2.99–3.07 Å
Sb ×8 at 0.0000 0.5829 0.4241; neighbours 1 Sb at 2.88 Å, 5 In at 3.00–3.22 Å
Volume 54.3 Å³ per formula unit, formation energy -0.10 eV per formula unit

InSb
Space group Fm-3m (No. 225), 8 atoms in the conventional cell
Cell: a = 6.016 Å
In ×4 at 0.5000 0.0000 0.0000; neighbours 6 Sb at 3.01 Å
Sb ×4 at 0.0000 0.5000 0.5000; neighbours 6 In at 3.01 Å
Volume 54.4 Å³ per formula unit, formation energy -0.07 eV per formula unit

InSb
Space group Imm2 (No. 44), 4 atoms in the conventional cell
Cell: a = 5.779 Å, b = 5.794 Å, c = 3.174 Å
In ×2 at 0.0000 0.5000 0.0026; neighbours 4 Sb at 3.00 Å, 2 In at 3.17 Å
Sb ×2 at 0.5000 0.5000 0.7464; neighbours 4 In at 3.00 Å, 2 Sb at 3.17 Å
Volume 53.1 Å³ per formula unit, formation energy -0.07 eV per formula unit

InSb
Space group F-43m (No. 216), 8 atoms in the conventional cell
Cell: a = 6.463 Å
In ×4 at 0.5000 0.5000 0.0000; neighbours 4 Sb at 2.80 Å
Sb ×4 at 0.7500 0.7500 0.2500; neighbours 4 In at 2.80 Å
Volume 67.5 Å³ per formula unit, formation energy -0.38 eV per formula unit

In5SnSb3Te
Space group P1 (No. 1), 10 atoms in the conventional cell
Cell: a = 6.492 Å, b = 7.945 Å, c = 7.961 Å, α = 80.29 °, β = 65.95 °, γ = 65.90 °
In ×1 at 0.0032 0.9960 0.0033; neighbours 1 Sn at 2.75 Å, 3 Sb at 2.81 Å
In ×1 at 0.3908 0.3949 0.8103; neighbours 3 Sb at 2.79 Å, 1 Te at 2.90 Å
In ×1 at 0.8033 0.8121 0.6002; neighbours 1 Sn at 2.74 Å, 2 Sb at 2.80 Å, 1 Te at 2.91 Å
In ×1 at 0.2160 0.1859 0.3905; neighbours 1 Sn at 2.75 Å, 2 Sb at 2.80 Å, 1 Te at 2.92 Å
In ×1 at 0.5877 0.6111 0.1954; neighbours 1 Sn at 2.75 Å, 2 Sb at 2.80 Å, 1 Te at 2.92 Å
Sn ×1 at 0.1448 0.9008 0.2992; neighbours 4 In at 2.74 Å
Sb ×1 at 0.5580 0.3005 0.0989; neighbours 4 In at 2.79–2.81 Å
Sb ×1 at 0.9510 0.6990 0.8995; neighbours 4 In at 2.79–2.81 Å
Sb ×1 at 0.3437 0.1010 0.7001; neighbours 4 In at 2.79–2.81 Å
Te ×1 at 0.7514 0.4986 0.5026; neighbours 4 In at 2.90–2.92 Å
Volume 342.3 Å³ per formula unit, formation energy -1.77 eV per formula unit

Sr11InSb9
Space group Iba2 (No. 45), 84 atoms in the conventional cell
Cell: a = 12.358 Å, b = 13.048 Å, c = 17.472 Å
Sr ×4 at 0.5000 0.0000 0.8209; neighbours 6 Sb at 3.19–3.79 Å, 1 In at 3.73 Å, 8 Sr at 3.76–4.69 Å
Sr ×8 at 0.8412 0.3268 0.0002; neighbours 7 Sb at 3.20–3.90 Å, 1 In at 3.53 Å, 9 Sr at 4.19–4.36 Å
Sr ×8 at 0.9103 0.7730 0.1586; neighbours 6 Sb at 3.23–3.54 Å, 8 Sr at 3.78–4.69 Å, 1 In at 3.84 Å
Sr ×8 at 0.8143 0.0582 0.1300; neighbours 7 Sb at 3.19–4.13 Å, 9 Sr at 3.94–4.83 Å, 1 In at 3.98 Å
Sr ×8 at 0.8158 0.0534 0.8719; neighbours 7 Sb at 3.21–3.98 Å, 10 Sr at 3.88–4.76 Å
Sr ×8 at 0.5726 0.2780 0.8422; neighbours 6 Sb at 3.17–3.51 Å, 8 Sr at 3.76–4.50 Å
In ×4 at 0.5000 0.0000 0.1072; neighbours 4 Sb at 2.91 Å, 7 Sr at 3.53–3.98 Å
Sb ×8 at 0.3227 0.8219 0.3176; neighbours 8 Sr at 3.17–4.01 Å
Sb ×8 at 0.9659 0.8957 0.0031; neighbours 1 Sb at 2.85 Å, 8 Sr at 3.23–3.90 Å
Sb ×8 at 0.6286 0.1159 0.9975; neighbours 1 In at 2.91 Å, 8 Sr at 3.29–3.80 Å
Sb ×8 at 0.3540 0.8621 0.6890; neighbours 1 In at 2.92 Å, 8 Sr at 3.33–4.13 Å
Sb ×4 at 0.0000 0.0000 0.7490; neighbours 8 Sr at 3.19–3.54 Å
Volume 704.3 Å³ per formula unit, formation energy -24.64 eV per formula unit

In10Sb9Te
Space group P-1 (No. 2), 20 atoms in the conventional cell
Cell: a = 7.382 Å, b = 8.519 Å, c = 9.529 Å, α = 102.97 °, β = 97.43 °, γ = 106.74 °
In ×2 at 0.9006 0.5483 0.8012; neighbours 6 Sb at 2.99–3.03 Å
In ×2 at 0.6960 0.1536 0.4007; neighbours 5 Sb at 2.98–3.02 Å, 1 Te at 3.06 Å
In ×2 at 0.4995 0.7514 0.9981; neighbours 6 Sb at 3.01–3.03 Å
In ×2 at 0.6948 0.6439 0.3982; neighbours 5 Sb at 2.99–3.02 Å, 1 Te at 3.07 Å
In ×2 at 0.0999 0.9465 0.1944; neighbours 5 Sb at 2.98–3.02 Å, 1 Te at 3.06 Å
Sb ×2 at 0.7982 0.6007 0.1019; neighbours 6 In at 2.99–3.03 Å
Sb ×2 at 0.5995 0.1985 0.6999; neighbours 6 In at 3.00–3.03 Å
Sb ×2 at 0.7998 0.1007 0.1059; neighbours 6 In at 2.98–3.02 Å
Sb ×2 at 0.6111 0.7040 0.7010; neighbours 6 In at 2.98–3.02 Å
Sb ×1 at 0.0000 0.5000 0.5000; neighbours 6 In at 3.00–3.02 Å
Te ×1 at 0.0000 0.0000 0.5000; neighbours 6 In at 3.06 Å
Volume 547.0 Å³ per formula unit, formation energy -1.39 eV per formula unit


## Relaxed crystal structures (±0.05 eV/atom)

In3SbTe2
Space group P4/nmm (No. 129), 12 atoms in the conventional cell, origin choice 2
Cell: a = 4.245 Å, c = 24.627 Å
In ×2 at 0.7500 0.7500 0.6949; neighbours 4 Sb at 3.01 Å, 2 Te at 3.17–3.31 Å
In ×2 at 0.2500 0.2500 0.8049; neighbours 1 Sb at 2.93 Å, 4 Te at 3.04 Å
In ×2 at 0.7500 0.7500 0.4353; neighbours 1 Sb at 2.99 Å, 5 Te at 3.00–3.08 Å
Sb ×2 at 0.7500 0.7500 0.3140; neighbours 6 In at 2.93–3.01 Å
Te ×2 at 0.2500 0.2500 0.1762; neighbours 5 In at 3.04–3.17 Å
Te ×2 at 0.2500 0.2500 0.4395; neighbours 6 In at 3.00–3.31 Å
Volume 221.9 Å³ per formula unit, formation energy -0.201 eV/atom

---

Zn9In2Sb6
Space group P2_12_12_1 (No. 19), 136 atoms in the conventional cell
Cell: a = 7.122 Å, b = 17.054 Å, c = 25.911 Å
Zn ×4 at 0.8709 0.4421 0.9592; neighbours 4 Sb at 2.66–2.73 Å, 1 In at 3.22 Å
Zn ×4 at 0.3936 0.5568 0.7087; neighbours 4 Sb at 2.62–2.86 Å, 2 Zn at 2.79–3.04 Å
Zn ×4 at 0.1143 0.6960 0.7917; neighbours 4 Sb at 2.63–2.83 Å, 2 Zn at 2.80–3.02 Å
Zn ×4 at 0.8798 0.5640 0.7946; neighbours 4 Sb at 2.63–2.75 Å, 1 Zn at 2.80 Å, 1 In at 3.25 Å
Zn ×4 at 0.1010 0.5548 0.0414; neighbours 4 Sb at 2.64–2.76 Å, 2 Zn at 2.75–2.98 Å
Zn ×4 at 0.3632 0.3085 0.9593; neighbours 4 Sb at 2.67–2.71 Å, 1 Zn at 3.00 Å, 1 In at 3.13 Å
Zn ×4 at 0.6283 0.6879 0.7051; neighbours 4 Sb at 2.63–2.74 Å, 1 Zn at 2.79 Å
Zn ×4 at 0.1134 0.8097 0.9600; neighbours 4 Sb at 2.65–2.77 Å, 3 Zn at 2.83–2.92 Å
Zn ×4 at 0.6159 0.4425 0.6291; neighbours 4 Sb at 2.65–2.83 Å, 1 Zn at 2.75 Å
Zn ×4 at 0.5098 0.5562 0.9323; neighbours 3 Zn at 2.60–2.92 Å, 3 Sb at 2.72–2.95 Å
Zn ×4 at 0.0169 0.1960 0.9329; neighbours 4 Zn at 2.61–3.00 Å, 3 Sb at 2.83–2.93 Å
Zn ×4 at 0.8913 0.8131 0.8696; neighbours 4 Sb at 2.66–2.84 Å, 1 Zn at 2.83 Å
Zn ×4 at 0.4554 0.6464 0.8527; neighbours 3 Zn at 2.53–3.02 Å, 3 Sb at 2.63–2.85 Å
Zn ×4 at 0.4321 0.7053 0.9422; neighbours 4 Zn at 2.53–2.92 Å, 3 Sb at 2.73–2.79 Å
Zn ×4 at 0.3773 0.4311 0.8648; neighbours 4 Sb at 2.64–2.88 Å, 1 Zn at 2.92 Å
Zn ×4 at 0.0511 0.6083 0.6478; neighbours 3 Zn at 2.53–3.04 Å, 3 Sb at 2.63–2.86 Å
Zn ×4 at 0.4353 0.4529 0.0587; neighbours 3 Zn at 2.53–2.98 Å, 3 Sb at 2.65–2.80 Å
Zn ×4 at 0.3668 0.1808 0.1316; neighbours 4 Sb at 2.65–2.85 Å, 1 Zn at 2.89 Å
In ×4 at 0.0097 0.3915 0.7549; neighbours 1 Zn at 3.25 Å, 2 Sb at 3.31–3.40 Å
In ×4 at 0.4992 0.6454 0.5812; neighbours 1 Zn at 3.13 Å, 2 Sb at 3.38–3.42 Å
In ×4 at 0.9571 0.6178 0.9202; neighbours 1 Zn at 3.22 Å, 1 Sb at 3.38 Å
In ×4 at 0.4916 0.8600 0.7513; neighbours 3 Sb at 3.31–3.49 Å
Sb ×4 at 0.7405 0.4651 0.8624; neighbours 5 Zn at 2.63–2.90 Å, 1 In at 3.38 Å
Sb ×4 at 0.7719 0.5395 0.6965; neighbours 5 Zn at 2.63–2.74 Å, 1 In at 3.40 Å
Sb ×4 at 0.2423 0.4560 0.9682; neighbours 6 Zn at 2.67–2.88 Å
Sb ×4 at 0.2688 0.7931 0.8630; neighbours 6 Zn at 2.69–2.85 Å, 1 In at 3.49 Å
Sb ×4 at 0.2555 0.7135 0.6985; neighbours 5 Zn at 2.63–2.86 Å, 1 In at 3.31 Å
Sb ×4 at 0.7362 0.2975 0.9715; neighbours 6 Zn at 2.66–2.93 Å, 1 In at 3.38 Å
Sb ×4 at 0.7206 0.5426 0.0299; neighbours 6 Zn at 2.65–2.95 Å
Sb ×4 at 0.2262 0.6995 0.0311; neighbours 6 Zn at 2.64–2.84 Å
Sb ×4 at 0.2363 0.4606 0.6375; neighbours 6 Zn at 2.68–2.86 Å
Sb ×4 at 0.2529 0.5410 0.8015; neighbours 5 Zn at 2.62–2.83 Å, 1 In at 3.31 Å
Sb ×4 at 0.2343 0.2884 0.8619; neighbours 5 Zn at 2.63–2.87 Å, 1 In at 3.42 Å
Sb ×4 at 0.7362 0.7131 0.8036; neighbours 5 Zn at 2.63–2.75 Å, 1 In at 3.34 Å
Volume 393.4 Å³ per formula unit, formation energy -0.055 eV/atom